## Crystal structure (calculated, ±1.2 kcal/mol per atom)

FeCoPt2
Space group R3m (No. 160), 12 atoms in the conventional cell
Cell: a = 2.704 Å, c = 25.461 Å
Fe ×3 at 0.0000 0.0000 0.7454; neighbours 3 Co at 2.45 Å, 3 Pt at 2.61 Å, 6 Fe at 2.70 Å
Co ×3 at 0.3333 0.6667 0.6712; neighbours 3 Fe at 2.45 Å, 3 Pt at 2.62 Å, 6 Co at 2.70 Å
Pt ×3 at 0.6667 0.3333 0.8278; neighbours 3 Fe at 2.61 Å, 9 Pt at 2.70–2.86 Å
Pt ×3 at 0.3333 0.6667 0.9218; neighbours 3 Co at 2.62 Å, 9 Pt at 2.70–2.86 Å
Volume 53.8 Å³ per formula unit, formation energy −7 kcal/mol

* * *

## LiCoPt3O6 polymorphs (±7 kJ/mol)

A) Pm, 121.1 Å³ per formula unit, relative energy 7.9 kJ/mol; a = 6.155 Å, b = 3.112 Å, c = 6.552 Å, β = 105.2 °
   Li: 5 O at 1.91–2.26 Å
   Co: 6 O at 2.04–2.54 Å
   Pt: 4 to 6 O at 1.97–2.24 Å
   O: 1 to 3 Pt at 1.97–2.24 Å, 0 to 2 Co at 2.04–2.54 Å, 0 to 2 Li at 1.91–2.26 Å
B) Pm, 121.6 Å³ per formula unit, relative energy 27.8 kJ/mol; a = 6.270 Å, b = 2.972 Å, c = 6.590 Å, β = 97.9 °
   Li: 3 O at 1.82–2.02 Å
   Co: 5 O at 1.91–2.11 Å
   Pt: 4 to 6 O at 1.97–2.12 Å
   O: 0 to 2 Li at 1.82–2.02 Å, 1 to 3 Pt at 1.97–2.12 Å, 0 to 2 Co at 1.91–2.11 Å
C) Pm, 118.3 Å³ per formula unit, relative energy 0.0 kJ/mol; a = 6.161 Å, b = 3.101 Å, c = 6.447 Å, β = 106.2 °
   Li: 6 O at 1.98–2.28 Å
   Co: 6 O at 2.05–2.23 Å
   Pt: 4 to 6 O at 1.99–2.36 Å
   O: 1 to 3 Pt at 1.99–2.36 Å, 0 to 2 Li at 1.98–2.28 Å, 0 to 2 Co at 2.05–2.23 Å

* * *

## CrCoPt2 polymorphs (±7 meV/atom)

a) R3m, 53.9 Å³ per formula unit, energy above the lowest 193 meV/atom
   Cr: 3 Co at 2.52 Å, 3 Pt at 2.62 Å, 6 Cr at 2.69 Å
   Co: 3 Cr at 2.52 Å, 3 Pt at 2.63 Å, 6 Co at 2.69 Å
   Pt: 3 Cr at 2.62 Å, 9 Pt at 2.69–2.86 Å
   Pt: 3 Co at 2.63 Å, 9 Pt at 2.69–2.86 Å

b) P4/mmm, 53.8 Å³ per formula unit, energy above the lowest 0 meV/atom
   Cr: 8 Pt at 2.66 Å, 4 Co at 2.69 Å
   Co: 8 Pt at 2.66 Å, 4 Cr at 2.69 Å
   Pt: 4 Cr at 2.66 Å, 4 Co at 2.66 Å, 4 Pt at 2.69 Å